## Crystal structures (calculated, from a machine-learned potential, ±0.03 eV per atom)

### LiCo2Mn4O12
Space group C2 (No. 5), 38 atoms in the conventional cell
Cell: a = 8.483 Å, b = 4.876 Å, c = 9.491 Å, β = 91.93 °
Li ×2 at 0.5000 0.8559 0.0000; neighbours 4 O at 2.03–2.06 Å
Mn ×4 at 0.4269 0.2485 0.7374; neighbours 6 O at 1.88–1.93 Å, 1 Mn at 2.81 Å
Mn ×4 at 0.4069 0.7469 0.2697; neighbours 6 O at 1.87–1.93 Å, 1 Mn at 2.81 Å
Co ×4 at 0.2604 0.7482 0.7382; neighbours 6 O at 1.88–1.94 Å
O ×4 at 0.7432 0.4178 0.3640; neighbours 2 Mn at 1.87–1.90 Å, 1 Co at 1.88 Å
O ×4 at 0.2640 0.0810 0.8395; neighbours 1 Co at 1.89 Å, 2 Mn at 1.90–1.93 Å
O ×4 at 0.4206 0.9156 0.6362; neighbours 2 Mn at 1.88 Å, 1 Co at 1.88 Å
O ×4 at 0.4064 0.0751 0.1590; neighbours 2 Mn at 1.89–1.91 Å, 1 Co at 1.94 Å, 1 Li at 2.03 Å
O ×4 at 0.4111 0.4094 0.3641; neighbours 2 Mn at 1.87 Å, 1 Co at 1.89 Å
O ×4 at 0.4332 0.5884 0.8411; neighbours 1 Co at 1.90 Å, 2 Mn at 1.91–1.93 Å, 1 Li at 2.06 Å
Volume 196.2 Å³ per formula unit, formation energy −30.99 eV per formula unit

### Li9Co5Mn2O16
Space group Cm (No. 8), 64 atoms in the conventional cell
Cell: a = 20.306 Å, b = 2.852 Å, c = 9.751 Å, β = 107.25 °
Li ×2 at 0.4368 0.0000 0.1982; neighbours 6 O at 1.94–2.21 Å
Li ×2 at 0.3096 0.0000 0.5341; neighbours 6 O at 1.88–2.45 Å
Li ×2 at 0.1873 0.0000 0.9384; neighbours 6 O at 2.06–2.17 Å
Li ×2 at 0.3127 0.5000 0.0812; neighbours 6 O at 1.93–2.26 Å
Li ×2 at 0.1848 0.5000 0.4273; neighbours 6 O at 1.91–2.32 Å
Li ×2 at 0.0601 0.5000 0.8044; neighbours 6 O at 1.93–2.26 Å
Li ×2 at 0.0626 0.0000 0.3369; neighbours 6 O at 1.97–2.35 Å
Li ×2 at 0.4344 0.5000 0.6608; neighbours 6 O at 1.92–2.40 Å
Li ×2 at 0.4987 0.0000 0.5012; neighbours 6 O at 2.07–2.15 Å
Mn ×2 at 0.0006 0.0000 0.0025; neighbours 6 O at 1.90–1.92 Å
Mn ×2 at 0.2535 0.5000 0.7529; neighbours 6 O at 1.84–1.95 Å
Co ×2 at 0.3852 0.5000 0.3756; neighbours 6 O at 1.78–2.29 Å
Co ×2 at 0.1239 0.5000 0.1236; neighbours 6 O at 1.89–1.95 Å
Co ×2 at 0.3774 0.0000 0.8797; neighbours 6 O at 1.90–1.93 Å
Co ×2 at 0.2467 0.0000 0.2452; neighbours 6 O at 1.90–1.95 Å
Co ×2 at 0.1145 0.0000 0.6221; neighbours 6 O at 1.77–2.35 Å
O ×2 at 0.0300 0.5000 0.1370; neighbours 2 Mn at 1.91 Å, 1 Co at 1.95 Å, 3 Li at 2.15–2.35 Å
O ×2 at 0.4011 0.0000 0.5262; neighbours 4 Li at 1.88–2.07 Å, 2 Co at 2.00 Å
O ×2 at 0.2856 0.0000 0.8933; neighbours 1 Co at 1.91 Å, 2 Mn at 1.95 Å, 3 Li at 2.17–2.26 Å
O ×2 at 0.4093 0.5000 0.0172; neighbours 1 Mn at 1.90 Å, 2 Co at 1.93 Å, 3 Li at 2.21–2.23 Å
O ×2 at 0.2731 0.5000 0.3810; neighbours 3 Co at 1.91–2.29 Å, 3 Li at 1.97–2.04 Å
O ×2 at 0.1673 0.5000 0.7789; neighbours 1 Mn at 1.84 Å, 3 Li at 2.06–2.26 Å, 2 Co at 2.13 Å
O ×2 at 0.1535 0.0000 0.2564; neighbours 3 Co at 1.90–1.93 Å, 3 Li at 2.14–2.21 Å
O ×2 at 0.0359 0.0000 0.6652; neighbours 1 Co at 1.77 Å, 5 Li at 1.93–2.11 Å
O ×2 at 0.3359 0.0000 0.2208; neighbours 3 Co at 1.90–2.10 Å, 3 Li at 1.93–2.12 Å
O ×2 at 0.2300 0.0000 0.6200; neighbours 2 Mn at 1.89 Å, 3 Li at 2.03–2.32 Å, 1 Co at 2.35 Å
O ×2 at 0.0910 0.0000 0.9843; neighbours 1 Mn at 1.90 Å, 2 Co at 1.95 Å, 3 Li at 2.13–2.20 Å
O ×2 at 0.2138 0.5000 0.1058; neighbours 3 Co at 1.89–1.95 Å, 3 Li at 2.09–2.11 Å
O ×2 at 0.1009 0.5000 0.4778; neighbours 4 Li at 1.91–2.15 Å, 2 Co at 1.96 Å
O ×2 at 0.4702 0.0000 0.8671; neighbours 2 Mn at 1.92 Å, 1 Co at 1.93 Å, 3 Li at 2.09–2.40 Å
O ×2 at 0.4659 0.5000 0.3381; neighbours 1 Co at 1.78 Å, 5 Li at 1.94–2.09 Å
O ×2 at 0.3476 0.5000 0.7471; neighbours 2 Co at 1.90 Å, 1 Mn at 1.93 Å, 3 Li at 2.17–2.45 Å
Volume 269.6 Å³ per formula unit, formation energy −58.58 eV per formula unit

### Li4Co2MnO7
Space group C2/m (No. 12), 56 atoms in the conventional cell
Cell: a = 9.588 Å, b = 2.822 Å, c = 17.667 Å, β = 97.48 °
Li ×4 at 0.1490 0.5000 0.2923; neighbours 6 O at 1.91–2.44 Å
Li ×4 at 0.2004 0.0000 0.4380; neighbours 5 O at 2.00–2.05 Å
Li ×4 at 0.4224 0.5000 0.8628; neighbours 6 O at 1.98–2.12 Å
Li ×2 at 0.5000 0.0000 0.0000; neighbours 6 O at 2.07–2.12 Å
Li ×2 at 0.0000 0.5000 0.5000; neighbours 6 O at 2.06–2.20 Å
Mn ×4 at 0.3658 0.0000 0.2083; neighbours 6 O at 1.82–2.00 Å
Co ×4 at 0.4256 0.5000 0.3703; neighbours 5 O at 1.75–2.11 Å
Co ×4 at 0.2111 0.0000 0.9322; neighbours 6 O at 1.91 Å
O ×4 at 0.2364 0.5000 0.1686; neighbours 1 Co at 1.91 Å, 2 Mn at 1.95 Å, 3 Li at 2.10–2.44 Å
O ×4 at 0.3043 0.0000 0.3013; neighbours 1 Mn at 1.82 Å, 2 Li at 2.04 Å, 2 Co at 2.11 Å
O ×4 at 0.3543 0.5000 0.4566; neighbours 1 Co at 1.75 Å, 5 Li at 2.00–2.06 Å
O ×4 at 0.4339 0.0000 0.6149; neighbours 4 Li at 1.91–2.20 Å, 2 Co at 1.94 Å
O ×4 at 0.0070 0.0000 0.7666; neighbours 2 Mn at 1.88 Å, 3 Li at 1.98–2.21 Å
O ×4 at 0.0830 0.5000 0.8976; neighbours 2 Co at 1.92 Å, 1 Mn at 2.00 Å, 3 Li at 2.07–2.12 Å
O ×4 at 0.1608 0.0000 0.0332; neighbours 3 Co at 1.91 Å, 3 Li at 2.10–2.12 Å
Volume 118.5 Å³ per formula unit, formation energy −25.98 eV per formula unit